Crystal structures (calculated, ±1.2 kcal/mol per atom)

NaNiCSO7
Space group P2_1 (No. 4), 22 atoms in the conventional cell
Cell: a = 4.935 Å, b = 6.445 Å, c = 8.908 Å, β = 91.63 °
Na ×2 at 0.2903 0.9519 0.2695
Ni ×2 at 0.7338 0.2552 0.1517
C ×2 at 0.8418 0.2596 0.4097
S ×2 at 0.7880 0.7488 0.0737
O ×2 at 0.1038 0.7758 0.4573
O ×2 at 0.5978 0.2496 0.3473
O ×2 at 0.0150 0.2513 0.3009
O ×2 at 0.7281 0.5697 0.1658
O ×2 at 0.7156 0.9336 0.1606
O ×2 at 0.3598 0.2420 0.0718
O ×2 at 0.0831 0.7605 0.0422
Volume 141.6 Å³ per formula unit, formation energy -385 kcal/mol

YCu2Cd
Space group Amm2 (No. 38), 8 atoms in the conventional cell
Cell: a = 4.059 Å, b = 3.715 Å, c = 10.013 Å
Y ×2 at 0.0000 0.0000 0.5975
Cd ×2 at 0.5000 0.5000 0.3983
Cu ×2 at 0.5000 0.5000 0.6855
Cu ×2 at 0.0000 0.0000 0.3184
Volume 75.5 Å³ per formula unit, formation energy -13 kcal/mol

---

Crystal structures (±5 kJ/mol per atom)

### Zr2N2O
Space group C2/c (No. 15), 60 atoms in the conventional cell
Cell: a = 9.517 Å, b = 16.466 Å, c = 5.795 Å, β = 123.17 °
Zr ×8 at 0.6057 0.9183 0.5636; neighbours 4 N at 2.11–2.26 Å, 2 O at 2.14 Å
Zr ×8 at 0.1103 0.9182 0.0853; neighbours 4 N at 2.09–2.27 Å, 2 O at 2.31 Å
Zr ×8 at 0.6089 0.7499 0.0746; neighbours 4 N at 2.10–2.29 Å, 2 O at 2.10–2.29 Å
N ×4 at 0.5000 0.8168 0.2500; neighbours 4 Zr at 2.12–2.26 Å
N ×8 at 0.1504 0.7998 0.2525; neighbours 4 Zr at 2.10–2.29 Å
N ×8 at 0.3525 0.9658 0.2565; neighbours 4 Zr at 2.10–2.24 Å
N ×4 at 0.0000 0.9860 0.2500; neighbours 4 Zr at 2.09–2.27 Å
O ×8 at 0.8510 0.8658 0.7460; neighbours 4 Zr at 2.10–2.32 Å
O ×4 at 0.5000 0.8509 0.7500; neighbours 4 Zr at 2.14–2.29 Å
Volume 63.3 Å³ per formula unit, formation energy -1070 kJ/mol

### InH5N2F2
Space group P2_1/c (No. 14), 40 atoms in the conventional cell
Cell: a = 7.693 Å, b = 5.353 Å, c = 10.924 Å, β = 128.60 °
In ×4 at 0.7832 0.5697 0.1426; neighbours 3 F at 2.10–2.20 Å, 3 N at 2.16–2.23 Å
H ×4 at 0.0628 0.7825 0.1069; neighbours 1 N at 1.02 Å
H ×4 at 0.8820 0.9945 0.0661; neighbours 1 N at 1.02 Å
H ×4 at 0.6051 0.9924 0.1673; neighbours 1 N at 1.02 Å
H ×4 at 0.4928 0.7507 0.1835; neighbours 1 N at 1.02 Å
H ×4 at 0.7347 0.8609 0.3383; neighbours 1 N at 1.02 Å
N ×4 at 0.9830 0.8586 0.1456; neighbours 2 H at 1.02 Å, 2 In at 2.16 Å
N ×4 at 0.6418 0.8233 0.2220; neighbours 3 H at 1.02 Å, 1 In at 2.23 Å
F ×4 at 0.4765 0.6913 0.9163; neighbours 2 In at 2.18–2.20 Å
F ×4 at 0.8141 0.3461 0.9995; neighbours 1 In at 2.10 Å
Volume 87.9 Å³ per formula unit, formation energy -997 kJ/mol

### CuScO3
Space group Cm (No. 8), 10 atoms in the conventional cell
Cell: a = 9.803 Å, b = 3.778 Å, c = 3.234 Å, β = 95.95 °
Sc ×2 at 0.3402 0.0000 0.9726; neighbours 6 O at 2.00–2.28 Å
Cu ×2 at 0.5422 0.5000 0.6097; neighbours 5 O at 1.82–2.38 Å
O ×2 at 0.4994 0.0000 0.5393; neighbours 2 Cu at 1.94 Å, 2 Sc at 2.20–2.28 Å
O ×2 at 0.4074 0.5000 0.9554; neighbours 2 Cu at 1.82–2.38 Å, 2 Sc at 2.00 Å
O ×2 at 0.7106 0.5000 0.4230; neighbours 1 Cu at 1.82 Å, 2 Sc at 2.03–2.08 Å
Volume 59.6 Å³ per formula unit, formation energy -1004 kJ/mol

### Ag2CaO4
Space group P-1 (No. 2), 14 atoms in the conventional cell
Cell: a = 3.758 Å, b = 7.047 Å, c = 7.955 Å, α = 78.61 °, β = 82.90 °, γ = 75.14 °
Ca ×2 at 0.0380 0.6401 0.6697; neighbours 6 O at 2.27–2.43 Å
Ag ×2 at 0.2873 0.0383 0.6716; neighbours 4 O at 1.94–2.05 Å
Ag ×2 at 0.2239 0.6883 0.0257; neighbours 4 O at 1.99–2.01 Å
O ×2 at 0.0359 0.1024 0.1578; neighbours 2 Ag at 2.00 Å, 1 Ca at 2.43 Å
O ×2 at 0.1109 0.2862 0.7609; neighbours 2 Ag at 1.94–1.99 Å, 1 Ca at 2.41 Å
O ×2 at 0.5213 0.1899 0.4651; neighbours 2 Ag at 2.01–2.05 Å, 2 Ca at 2.32–2.40 Å
O ×2 at 0.5357 0.5686 0.8346; neighbours 2 Ag at 1.99 Å, 2 Ca at 2.27–2.31 Å
Volume 99.5 Å³ per formula unit, formation energy -568 kJ/mol